## Crystal structures of KLiMnO2 (calculated, machine-learned potential, ±7 meV/atom)

A) C2/m, 66.8 Å³ per formula unit, relative energy 0 meV/atom; a = 11.019 Å, b = 3.397 Å, c = 8.322 Å, β = 120.9 °
   K (0.659, 0.500, 0.132): 8 O at 2.86–3.53 Å
   Li (0.337, 0.000, 0.554): 4 O at 1.94–2.12 Å
   Mn (0.455, 0.500, 0.315): 4 O at 2.02–2.14 Å, 1 Mn at 2.70 Å
   O (0.535, 0.000, 0.809): 2 Mn at 2.02 Å, 1 Li at 2.12 Å, 5 K at 2.86–3.14 Å
   O (0.162, 0.000, 0.558): 3 Li at 1.94 Å, 2 Mn at 2.04–2.14 Å, 3 K at 2.86–3.53 Å

B) Cccm, 67.7 Å³ per formula unit, relative energy 31 meV/atom; a = 8.795 Å, b = 9.019 Å, c = 6.826 Å
   K (0.750, 0.750, 0.500): 6 O at 2.79–2.90 Å
   K (0.000, 0.500, 0.750): 6 O at 2.73–2.83 Å
   Li (0.500, 0.640, 0.750): 4 O at 2.01–2.17 Å
   Mn (0.274, 0.393, 0.000): 4 O at 2.01–2.12 Å, 1 Mn at 2.61 Å
   O (0.322, 0.500, 0.750): 2 Mn at 2.01 Å, 2 Li at 2.01 Å, 3 K at 2.83–2.90 Å
   O (0.433, 0.227, 0.000): 2 Mn at 2.05–2.12 Å, 2 Li at 2.17 Å, 3 K at 2.73–2.79 Å

---

## Crystal structures of K4LiMn4O8 (±3 kcal/mol)

1) Pm, 244.5 Å³ per formula unit, relative energy 7.5 kcal/mol; a = 6.753 Å, b = 2.943 Å, c = 12.366 Å, β = 95.8 °
   K: 5 to 6 O at 2.55–3.31 Å
   Li: 3 O at 1.80–1.89 Å
   Mn: 5 O at 1.91–2.30 Å
   O: 2 to 3 Mn at 1.91–2.30 Å, 2 to 4 K at 2.55–3.31 Å, 0 to 2 Li at 1.80–1.89 Å

2) Pm, 238.1 Å³ per formula unit, relative energy 0.0 kcal/mol; a = 6.909 Å, b = 2.937 Å, c = 11.737 Å, β = 90.2 °
   K: 5 to 7 O at 2.49–3.27 Å
   Li: 3 O at 1.83–1.86 Å
   Mn: 5 O at 1.91–2.20 Å
   O: 0 to 2 Li at 1.83–1.86 Å, 2 to 3 Mn at 1.91–2.20 Å, 2 to 4 K at 2.49–3.27 Å

---

## Crystal structures of K2MnS2O12 (±7 meV/atom)

A) P1, 293.7 Å³ per formula unit, relative energy 30 meV/atom; a = 6.842 Å, b = 8.498 Å, c = 10.158 Å, α = 88.0 °, β = 89.6 °, γ = 84.3 °
   K: 8 to 9 O at 2.61–3.54 Å
   Mn: 4 O at 1.57–1.78 Å
   S: 4 O at 1.43–1.63 Å
   O: 0 to 1 S at 1.43–1.63 Å, 0 to 2 K at 2.61–3.54 Å, 0 to 1 Mn at 1.57–1.78 Å, 0 to 1 O at 1.21 Å

B) P1, 251.0 Å³ per formula unit, relative energy 0 meV/atom; a = 6.919 Å, b = 7.520 Å, c = 10.285 Å, α = 87.7 °, β = 70.7 °, γ = 83.9 °
   K: 9 to 11 O at 2.54–3.53 Å
   Mn: 5 to 6 O at 1.61–2.51 Å
   S: 4 O at 1.44–1.58 Å
   O: 0 to 1 S at 1.44–1.58 Å, 0 to 1 Mn at 1.61–2.51 Å, 1 to 3 K at 2.54–3.53 Å, 0 to 1 O at 1.20 Å

C) P1, 267.4 Å³ per formula unit, relative energy 87 meV/atom; a = 7.200 Å, b = 7.530 Å, c = 10.432 Å, α = 101.2 °, β = 91.6 °, γ = 104.7 °
   K: 8 to 10 O at 2.59–3.54 Å
   Mn: 4 to 5 O at 1.56–2.67 Å
   S: 4 O at 1.44–1.64 Å
   O: 0 to 1 S at 1.44–1.64 Å, 0 to 2 K at 2.59–3.54 Å, 0 to 1 Mn at 1.56–2.67 Å, 0 to 1 O at 1.21–1.25 Å

---

## Crystal structures of K2Mn2S3O12 (±3 kcal/mol)

A) P2_13, 255.7 Å³ per formula unit, relative energy 2.4 kcal/mol; a = 10.076 Å
   K: 9 to 15 O at 2.83–3.33 Å
   Mn: 6 O at 2.13–2.17 Å
   S: 4 O at 1.47 Å
   O: 1 S at 1.47 Å, 1 Mn at 2.13–2.17 Å, 1 to 3 K at 2.83–3.33 Å
B) P2_12_12_1, 251.2 Å³ per formula unit, relative energy 0.0 kcal/mol; a = 9.985 Å, b = 10.012 Å, c = 10.053 Å
   K: 11 to 12 O at 2.65–3.50 Å
   Mn: 6 O at 2.12–2.21 Å
   S: 4 O at 1.46–1.48 Å
   O: 1 S at 1.46–1.48 Å, 1 Mn at 2.12–2.21 Å, 1 to 3 K at 2.65–3.50 Å
C) P2_12_12_1, 297.2 Å³ per formula unit, relative energy 276.7 kcal/mol; a = 7.901 Å, b = 9.947 Å, c = 15.129 Å
   K: 8 to 10 O at 2.63–3.51 Å
   Mn: 4 to 6 O at 1.59–2.45 Å, 1 Mn at 2.80 Å
   S: 2 to 3 O at 1.44–1.92 Å, 0 to 1 S at 2.20 Å
   O: 0 to 1 O at 1.46 Å, 0 to 1 S at 1.44–1.92 Å, 0 to 3 K at 2.63–3.51 Å, 0 to 3 Mn at 1.59–2.45 Å